LiMg2Ir polymorphs (computed, from a machine-learned potential, ±0.6 kcal/mol)

1) Cm, 63.8 Å³ per formula unit, relative energy 9.2 kcal/mol
   Li: 3 Ir at 2.60–3.31 Å, 7 Mg at 2.67–2.89 Å, 2 Li at 3.12 Å
   Mg: 4 Ir at 2.72–2.75 Å, 3 Li at 2.74–2.89 Å, 6 Mg at 3.01–3.12 Å
   Mg: 3 Ir at 2.66–2.89 Å, 4 Li at 2.67–2.85 Å, 6 Mg at 3.01–3.12 Å
   Ir: 3 Li at 2.60–3.31 Å, 7 Mg at 2.66–2.89 Å, 2 Ir at 3.12 Å

2) Fm-3m, 62.7 Å³ per formula unit, relative energy 0.0 kcal/mol
   Li: 8 Mg at 2.73 Å, 6 Ir at 3.15 Å
   Mg: 4 Ir at 2.73 Å, 4 Li at 2.73 Å, 6 Mg at 3.15 Å
   Ir: 8 Mg at 2.73 Å, 6 Li at 3.15 Å